## Crystal structures (computed, from a machine-learned potential, ±0.05 eV per atom)

Li4MnB2O6
Space group Pnnm (No. 58), 26 atoms in the conventional cell
Cell: a = 7.836 Å, b = 9.182 Å, c = 3.304 Å
Li ×4; neighbours 5 O at 1.91–2.25 Å
Li ×4; neighbours 4 O at 1.87–1.96 Å
Mn ×2; neighbours 6 O at 2.19–2.37 Å
B ×4; neighbours 3 O at 1.36–1.40 Å
O ×4; neighbours 1 B at 1.40 Å, 2 Li at 1.90–2.25 Å, 2 Mn at 2.19 Å
O ×4; neighbours 1 B at 1.38 Å, 3 Li at 1.96 Å, 1 Mn at 2.37 Å
O ×4; neighbours 1 B at 1.36 Å, 4 Li at 1.87–2.07 Å
Volume 118.9 Å³ per formula unit, formation energy -32.49 eV per formula unit

Na2V2P3O12
Space group P2_1/c (No. 14), 76 atoms in the conventional cell
Cell: a = 8.342 Å, b = 8.860 Å, c = 14.405 Å, β = 124.71 °
Na ×4; neighbours 6 O at 2.21–2.50 Å
Na ×4; neighbours 8 O at 2.19–3.00 Å
V ×4; neighbours 6 O at 1.94–2.07 Å
V ×4; neighbours 6 O at 1.79–1.97 Å
P ×4; neighbours 4 O at 1.51–1.56 Å
P ×4; neighbours 4 O at 1.51–1.55 Å
P ×4; neighbours 4 O at 1.53 Å
O ×4; neighbours 1 P at 1.51 Å, 1 V at 1.97 Å
O ×4; neighbours 1 P at 1.56 Å, 1 V at 1.79 Å, 1 Na at 3.00 Å
O ×4; neighbours 1 P at 1.54 Å, 1 V at 2.04 Å, 1 Na at 2.23 Å
O ×4; neighbours 1 P at 1.55 Å, 1 V at 1.87 Å, 1 Na at 2.30 Å
O ×4; neighbours 1 P at 1.51 Å, 1 V at 2.01 Å, 1 Na at 2.35 Å
O ×4; neighbours 1 P at 1.51 Å, 1 V at 1.91 Å, 1 Na at 2.97 Å
O ×4; neighbours 1 P at 1.53 Å, 1 V at 2.07 Å, 2 Na at 2.39–2.48 Å
O ×4; neighbours 1 P at 1.54 Å, 1 V at 1.95 Å, 1 Na at 2.21 Å
O ×4; neighbours 1 P at 1.53 Å, 1 V at 1.97 Å, 2 Na at 2.24–2.60 Å
O ×4; neighbours 1 P at 1.53 Å, 1 V at 1.94 Å, 1 Na at 2.50 Å
O ×4; neighbours 1 P at 1.53 Å, 1 V at 1.97 Å, 1 Na at 2.38 Å
O ×4; neighbours 1 P at 1.53 Å, 1 V at 2.02 Å, 2 Na at 2.19–2.79 Å
Volume 218.8 Å³ per formula unit, formation energy -48.36 eV per formula unit

KNdO2
Space group P6_3/mmc (No. 194), 8 atoms in the conventional cell
Cell: a = 3.589 Å, c = 12.428 Å
K ×2; neighbours 6 O at 2.83 Å
Nd ×2; neighbours 6 O at 2.38 Å
O ×4; neighbours 3 Nd at 2.38 Å, 3 K at 2.83 Å
Volume 69.3 Å³ per formula unit, formation energy -11.74 eV per formula unit

BaMn2N2
Space group P-1 (No. 2), 10 atoms in the conventional cell
Cell: a = 5.682 Å, b = 5.691 Å, c = 5.702 Å, α = 71.12 °, β = 69.40 °, γ = 69.54 °
Ba ×2; neighbours 6 N at 2.82–2.92 Å
Mn ×2; neighbours 3 N at 1.86–1.91 Å, 1 Mn at 2.49 Å
Mn ×2; neighbours 3 N at 2.02–2.06 Å, 1 Mn at 2.69 Å
N ×2; neighbours 3 Mn at 1.86–2.04 Å, 3 Ba at 2.82–2.92 Å
N ×2; neighbours 3 Mn at 1.87–2.06 Å, 3 Ba at 2.87 Å
Volume 78.7 Å³ per formula unit, formation energy -2.11 eV per formula unit

Na2ZrSi3O11
Space group C2/c (No. 15), 68 atoms in the conventional cell
Cell: a = 7.257 Å, b = 12.727 Å, c = 10.141 Å, β = 90.73 °
Na ×8; neighbours 6 O at 2.47–3.01 Å
Zr ×4; neighbours 6 O at 2.05–2.09 Å
Si ×8; neighbours 4 O at 1.58–1.66 Å
Si ×4; neighbours 4 O at 1.59–1.65 Å
O ×8; neighbours 2 Si at 1.65 Å, 2 Na at 2.76–3.01 Å
O ×4; neighbours 2 Si at 1.64 Å
O ×8; neighbours 1 Si at 1.61 Å, 1 Zr at 2.09 Å, 1 Na at 2.48 Å
O ×8; neighbours 1 Si at 1.59 Å, 1 Zr at 2.05 Å, 1 Na at 3.00 Å
O ×8; neighbours 1 Si at 1.58 Å, 1 Zr at 2.07 Å
O ×4; neighbours 2 Na at 2.53 Å
O ×4; neighbours 2 Na at 2.47 Å
Volume 234.1 Å³ per formula unit, formation energy -40.83 eV per formula unit

Li19Co4O16
Space group Pm (No. 6), 39 atoms in the conventional cell
Cell: a = 6.662 Å, b = 6.420 Å, c = 8.858 Å, β = 90.25 °
Li ×2; neighbours 4 O at 1.90–2.17 Å
Li ×1; neighbours 4 O at 1.89–2.04 Å
Li ×2; neighbours 4 O at 1.84–2.06 Å
Li ×1; neighbours 4 O at 1.99–2.10 Å
Li ×2; neighbours 4 O at 1.85–2.06 Å
Li ×1; neighbours 4 O at 1.94–2.06 Å
Li ×2; neighbours 4 O at 1.90–2.06 Å
Li ×1; neighbours 4 O at 1.88–2.00 Å
Li ×2; neighbours 4 O at 1.89–1.98 Å
Li ×1; neighbours 4 O at 1.93–1.98 Å
Li ×1; neighbours 4 O at 1.89–1.99 Å
Li ×2; neighbours 4 O at 1.89–2.11 Å
Li ×1; neighbours 4 O at 1.94–2.25 Å
Co ×1; neighbours 4 O at 1.78–1.84 Å
Co ×1; neighbours 4 O at 1.78–1.92 Å
Co ×1; neighbours 4 O at 1.83–1.90 Å
Co ×1; neighbours 4 O at 1.81–1.95 Å
O ×2; neighbours 1 Co at 1.81 Å, 4 Li at 1.89–2.06 Å
O ×1; neighbours 1 Co at 1.78 Å, 4 Li at 1.88–2.10 Å
O ×1; neighbours 4 Li at 1.85–1.94 Å, 1 Co at 1.92 Å
O ×1; neighbours 1 Co at 1.84 Å, 4 Li at 1.89–1.99 Å
O ×1; neighbours 1 Co at 1.78 Å, 4 Li at 1.84–2.25 Å
O ×2; neighbours 5 Li at 1.88–2.06 Å, 1 Co at 1.90 Å
O ×2; neighbours 1 Co at 1.83 Å, 5 Li at 1.97–2.01 Å
O ×1; neighbours 1 Co at 1.87 Å, 5 Li at 1.89–1.97 Å
O ×1; neighbours 1 Co at 1.95 Å, 6 Li at 1.96–2.11 Å
O ×1; neighbours 1 Co at 1.90 Å, 5 Li at 1.91–1.98 Å
O ×1; neighbours 1 Co at 1.91 Å, 6 Li at 1.93–2.17 Å
O ×2; neighbours 1 Co at 1.81 Å, 5 Li at 1.97–2.08 Å
Volume 378.8 Å³ per formula unit, formation energy -71.36 eV per formula unit